## Average K voltages between lowest structures, 0 K (calculated, ±0.13 V)

composition without K: LiMnO2, Li2FeO3
step: LiMnO2 to KLiMnO2, Li2FeO3 to KLi2FeO3
K per unit of it: 0 to 1, 0 to 1
voltage against K metal (V): 0.59, 1.98

* * *

## Lu5L3 in P6_3/mcm (No. 193): L = Si, Ge, Sn and Pb (±0.05 eV per atom)

compound  a (Å)  c (Å)  volume per formula unit (Å³)  L–Lu distance (Å)  formation energy from the elements (eV per formula unit)
Lu5Si3    8.185  6.117  177.5                         2.82               -6.18
Lu5Ge3    8.232  6.163  180.8                         2.84               -7.15
Lu5Sn3    8.672  6.308  205.4                         2.99               -6.49
Lu5Pb3    8.727  6.363  209.9                         3.00               -5.39

* * *

## Relaxed crystal structures (±1.2 kcal/mol per atom)

### PbLu2Se4
Space group Pnma (No. 62), 28 atoms in the conventional cell
Cell: a = 12.538 Å, b = 4.014 Å, c = 14.540 Å
Lu ×4 at 0.9411 0.7500 0.8853; neighbours 6 Se at 2.76–2.82 Å
Lu ×4 at 0.9128 0.7500 0.4090; neighbours 6 Se at 2.77–2.84 Å
Pb ×4 at 0.2423 0.7500 0.8261; neighbours 7 Se at 2.99–3.28 Å
Se ×4 at 0.7031 0.7500 0.3345; neighbours 3 Lu at 2.80–2.84 Å, 2 Pb at 3.15 Å
Se ×4 at 0.6257 0.7500 0.0370; neighbours 3 Lu at 2.78 Å, 2 Pb at 3.28 Å
Se ×4 at 0.5408 0.7500 0.7836; neighbours 3 Lu at 2.76–2.77 Å, 1 Pb at 2.99 Å
Se ×4 at 0.9084 0.7500 0.0734; neighbours 3 Lu at 2.77–2.82 Å, 2 Pb at 3.12 Å
Volume 182.9 Å³ per formula unit, formation energy -267 kcal/mol

### Lu3Pd4
Space group R-3 (No. 148), 42 atoms in the conventional cell
Cell: a = 12.801 Å, c = 5.609 Å
Lu ×18 at 0.1620 0.7073 0.4332; neighbours 9 Pd at 2.80–3.25 Å, 9 Lu at 3.36–4.32 Å
Pd ×3 at 0.0000 0.0000 0.0000; neighbours 2 Pd at 2.80 Å, 6 Lu at 2.82 Å
Pd ×3 at 0.6667 0.3333 0.8333; neighbours 8 Pd at 2.80–3.36 Å, 6 Lu at 2.91 Å
Pd ×18 at 0.7165 0.5986 0.0532; neighbours 7 Lu at 2.80–3.25 Å, 4 Pd at 2.90–3.36 Å
Volume 132.7 Å³ per formula unit, formation energy -159 kcal/mol
Same arrangement of atoms: Ho3Pd4, Dy3Pd4, Er3Pd4, Tm3Pd4

### LuPd3
Space group Pm-3m (No. 221), 4 atoms in the conventional cell
Cell: a = 4.013 Å
Lu ×1 at 0.5000 0.5000 0.5000; neighbours 12 Pd at 2.84 Å, 6 Lu at 4.01 Å
Pd ×3 at 0.0000 0.5000 0.0000; neighbours 4 Lu at 2.84 Å, 8 Pd at 2.84 Å
Volume 64.6 Å³ per formula unit, formation energy -88 kcal/mol
Same arrangement of atoms: EuPd3, TmAg3, NaNi3, PrPt3

### LuPd2Sb
Space group Fm-3m (No. 225), 16 atoms in the conventional cell
Cell: a = 6.620 Å
Lu ×4 at 0.0000 0.0000 0.0000; neighbours 8 Pd at 2.87 Å, 6 Sb at 3.31 Å
Sb ×4 at 0.5000 0.5000 0.5000; neighbours 8 Pd at 2.87 Å, 6 Lu at 3.31 Å
Pd ×8 at 0.7500 0.7500 0.7500; neighbours 4 Lu at 2.87 Å, 4 Sb at 2.87 Å, 6 Pd at 3.31 Å
Volume 72.5 Å³ per formula unit, formation energy -89 kcal/mol
Same arrangement of atoms: TaRu2In, Rh2CuSi, LiMgPd2, MgNi2Ga

### LuPdSn
Space group P-62m (No. 189), 9 atoms in the conventional cell
Cell: a = 7.420 Å, c = 3.820 Å
Lu ×3 at 0.4036 0.4036 0.0000; neighbours 5 Pd at 2.96–2.99 Å, 6 Sn at 3.13–3.25 Å, 6 Lu at 3.82–3.91 Å
Sn ×3 at 0.7377 0.7377 0.5000; neighbours 4 Pd at 2.73–2.77 Å, 6 Lu at 3.13–3.25 Å, 2 Sn at 3.37 Å
Pd ×2 at 0.6667 0.3333 0.5000; neighbours 3 Sn at 2.77 Å, 6 Lu at 2.96 Å
Pd ×1 at 0.0000 0.0000 0.0000; neighbours 6 Sn at 2.73 Å, 3 Lu at 2.99 Å
Volume 60.7 Å³ per formula unit, formation energy -71 kcal/mol
Same arrangement of atoms: HoIrIn, NpIrSn, MgNdAu, CeAuCd

### LuPdZn
Space group P-62m (No. 189), 9 atoms in the conventional cell
Cell: a = 7.154 Å, c = 3.751 Å
Lu ×3 at 0.5956 0.5956 0.0000; neighbours 5 Pd at 2.87–2.89 Å, 6 Zn at 3.08–3.15 Å, 6 Lu at 3.75–3.77 Å
Zn ×3 at 0.2541 0.2541 0.5000; neighbours 4 Pd at 2.61–2.71 Å, 6 Lu at 3.08–3.15 Å
Pd ×1 at 0.0000 0.0000 0.0000; neighbours 6 Zn at 2.61 Å, 3 Lu at 2.89 Å
Pd ×2 at 0.6667 0.3333 0.5000; neighbours 3 Zn at 2.71 Å, 6 Lu at 2.87 Å
Volume 55.4 Å³ per formula unit, formation energy -53 kcal/mol
Same arrangement of atoms: NdPdZn, GdPdZn, SmPdZn, CePdHg

* * *

## LLu3 in P6_3/mmc (No. 194): L = Sm, Dy, Ho, Er and Tm (±0.05 eV per atom)

SmLu3: a 7.080 Å; c 5.588 Å; volume per formula unit 121.3 Å³; formation energy 0.05 eV per formula unit. DyLu3: a 7.041 Å; c 5.547 Å; volume per formula unit 119.1 Å³; formation energy 0.03 eV per formula unit. HoLu3: a 7.038 Å; c 5.536 Å; volume per formula unit 118.7 Å³; formation energy 0.04 eV per formula unit. ErLu3: a 7.030 Å; c 5.529 Å; volume per formula unit 118.3 Å³; formation energy 0.03 eV per formula unit. TmLu3: a 7.022 Å; c 5.524 Å; volume per formula unit 117.9 Å³; formation energy 0.02 eV per formula unit.

* * *

## LuM3 in Pm-3m (No. 221): M = Ni, Pd and Pt

| compound | a (Å) | volume per formula unit (Å³) | M–Lu distance (Å) | formation energy (eV per formula unit) |
| --- | --- | --- | --- | --- |
| LuNi3 | 3.788 | 54.3 | 2.68 | -1.24 |
| LuPd3 | 4.013 | 64.6 | 2.84 | -3.82 |
| LuPt3 | 4.017 | 64.8 | 2.84 | -4.22 |

* * *

## Crystal structures of LuAgSn (±7 meV/atom)

A) P6_3mc, 66.2 Å³ per formula unit, relative energy 0 meV/atom; a = 4.610 Å, c = 7.199 Å
   Lu (0.000, 0.000, 0.499): 6 Ag at 2.98–3.50 Å, 6 Sn at 3.09–3.34 Å, 8 Lu at 3.60–4.61 Å
   Ag (0.667, 0.333, 0.184): 4 Sn at 2.75–2.91 Å, 6 Lu at 2.98–3.50 Å
   Sn (0.333, 0.667, 0.280): 4 Ag at 2.75–2.91 Å, 6 Lu at 3.09–3.34 Å

B) P-62m, 65.8 Å³ per formula unit, relative energy 5 meV/atom; a = 7.208 Å, c = 4.390 Å
   Lu (0.000, 0.430, 0.500): 5 Sn at 3.07–3.10 Å, 6 Ag at 3.21–3.47 Å, 6 Lu at 3.71–4.39 Å
   Ag (0.246, 0.246, 0.000): 4 Sn at 2.77–2.82 Å, 2 Ag at 3.07 Å, 6 Lu at 3.21–3.47 Å
   Sn (0.333, 0.667, 0.000): 3 Ag at 2.77 Å, 6 Lu at 3.07 Å
   Sn (0.000, 0.000, 0.500): 6 Ag at 2.82 Å, 3 Lu at 3.10 Å

* * *

## Relaxed crystal structures (±0.7 kcal/mol per atom)

### LiLu2Al2O6
Space group P3m1 (No. 156), 11 atoms in the conventional cell
Cell: a = 3.311 Å, c = 14.167 Å
Li ×1 at 0.6667 0.3333 0.1168; neighbours 3 O at 2.34 Å
Lu ×1 at 0.0000 0.0000 0.9393; neighbours 7 O at 2.18–2.87 Å
Lu ×1 at 0.0000 0.0000 0.5300; neighbours 8 O at 2.19–2.93 Å
Al ×1 at 0.3333 0.6667 0.3254; neighbours 4 O at 1.84–1.91 Å
Al ×1 at 0.6667 0.3333 0.7353; neighbours 5 O at 1.83–1.91 Å
O ×1 at 0.3333 0.6667 0.0220; neighbours 3 Lu at 2.24 Å, 3 Li at 2.34 Å
O ×1 at 0.3333 0.6667 0.4552; neighbours 1 Al at 1.84 Å, 3 Lu at 2.19 Å
O ×1 at 0.0000 0.0000 0.3234; neighbours 3 Al at 1.91 Å, 1 Lu at 2.93 Å
O ×1 at 0.0000 0.0000 0.7365; neighbours 3 Al at 1.91 Å, 2 Lu at 2.87–2.93 Å
O ×1 at 0.6667 0.3333 0.8651; neighbours 1 Al at 1.84 Å, 3 Lu at 2.18 Å
O ×1 at 0.6667 0.3333 0.6064; neighbours 1 Al at 1.83 Å, 3 Lu at 2.20 Å
Volume 134.5 Å³ per formula unit, formation energy -816 kcal/mol

### LaYO3
Space group Pnma (No. 62), 20 atoms in the conventional cell
Cell: a = 6.076 Å, b = 8.483 Å, c = 5.855 Å
La ×4 at 0.9483 0.2500 0.9832; neighbours 8 O at 2.37–3.10 Å
Y ×4 at 0.5000 0.0000 0.0000; neighbours 6 O at 2.23–2.28 Å
O ×8 at 0.6953 0.0691 0.6933; neighbours 2 Y at 2.23–2.25 Å, 3 La at 2.38–3.10 Å
O ×4 at 0.5599 0.2500 0.1294; neighbours 2 Y at 2.28 Å, 2 La at 2.37–2.51 Å
Volume 75.4 Å³ per formula unit, formation energy -442 kcal/mol

### Cs3TaS4
Space group Pnma (No. 62), 32 atoms in the conventional cell
Cell: a = 9.858 Å, b = 11.403 Å, c = 9.916 Å
Cs ×8 at 0.9519 0.5399 0.2084; neighbours 7 S at 3.44–3.71 Å
Cs ×4 at 0.1478 0.7500 0.5858; neighbours 9 S at 3.42–4.49 Å
Ta ×4 at 0.7780 0.2500 0.9827; neighbours 4 S at 2.27 Å
S ×4 at 0.2056 0.7500 0.2456; neighbours 1 Ta at 2.27 Å, 5 Cs at 3.42–3.48 Å
S ×4 at 0.0088 0.7500 0.9282; neighbours 1 Ta at 2.28 Å, 6 Cs at 3.56–3.71 Å
S ×8 at 0.6668 0.0850 0.0472; neighbours 1 Ta at 2.27 Å, 6 Cs at 3.52–4.49 Å
Volume 278.6 Å³ per formula unit, formation energy -278 kcal/mol

### Na3TiSi2GePO12
Space group P1 (No. 1), 120 atoms in the conventional cell
Cell: a = 8.638 Å, b = 8.645 Å, c = 21.362 Å, α = 89.66 °, β = 89.64 °, γ = 60.05 °
Na: neighbours 6 to 8 O at 2.27–2.92 Å
Ti: neighbours 6 O at 1.80–2.11 Å
Si: neighbours 4 O at 1.59–1.66 Å
Ge: neighbours 6 O at 1.78–2.07 Å
P: neighbours 4 O at 1.52–1.55 Å
O: neighbours 0 to 1 P at 1.52–1.55 Å, 0 to 1 Ti at 1.80–2.11 Å, 1 to 3 Na at 2.27–2.92 Å, 0 to 1 Si at 1.59–1.66 Å, 0 to 1 Ge at 1.78–2.07 Å
Volume 230.4 Å³ per formula unit, formation energy -1244 kcal/mol

### Cu12VAs3S16
Space group R3c (No. 161), 192 atoms in the conventional cell
Cell: a = 14.831 Å, c = 18.088 Å
V ×6 at 0.0000 0.0000 0.5000; neighbours 4 S at 2.20 Å
Cu ×18 at 0.1701 0.0848 0.5904; neighbours 4 S at 2.29–2.32 Å
Cu ×18 at 0.0836 0.1710 0.4137; neighbours 4 S at 2.29–2.31 Å
Cu ×18 at 0.9983 0.2404 0.7454; neighbours 4 S at 2.27–2.33 Å
Cu ×18 at 0.1680 0.3348 0.5829; neighbours 4 S at 2.28–2.35 Å
As ×18 at 0.9987 0.7497 0.7484; neighbours 4 S at 2.17–2.21 Å
S ×18 at 0.3330 0.4103 0.5370; neighbours 1 As at 2.21 Å, 3 Cu at 2.28–2.31 Å
S ×18 at 0.0788 0.4122 0.5403; neighbours 1 As at 2.21 Å, 3 Cu at 2.28–2.33 Å
S ×18 at 0.1694 0.3305 0.7087; neighbours 1 As at 2.21 Å, 3 Cu at 2.28–2.31 Å
S ×18 at 0.9318 0.0872 0.2165; neighbours 1 As at 2.17 Å, 2 Cu at 2.27–2.29 Å
S ×18 at 0.0805 0.1616 0.5409; neighbours 1 V at 2.20 Å, 4 Cu at 2.30–2.35 Å
S ×6 at 0.0000 0.0000 0.3786; neighbours 1 V at 2.20 Å, 3 Cu at 2.29 Å
Volume 574.2 Å³ per formula unit, formation energy -300 kcal/mol

### Li2MnSnO4
Space group P2/m (No. 10), 8 atoms in the conventional cell
Cell: a = 5.209 Å, b = 3.088 Å, c = 5.391 Å, β = 110.05 °
Li ×1 at 0.0000 0.0000 0.0000; neighbours 6 O at 2.23–2.32 Å
Li ×1 at 0.0000 0.5000 0.5000; neighbours 6 O at 2.14–2.18 Å
Mn ×1 at 0.5000 0.5000 0.0000; neighbours 6 O at 2.17–2.21 Å
Sn ×1 at 0.5000 0.0000 0.5000; neighbours 6 O at 2.02–2.10 Å
O ×2 at 0.7308 0.0000 0.2647; neighbours 1 Sn at 2.02 Å, 2 Mn at 2.17 Å, 3 Li at 2.18–2.32 Å
O ×2 at 0.7389 0.5000 0.7321; neighbours 2 Sn at 2.10 Å, 3 Li at 2.14–2.23 Å, 1 Mn at 2.21 Å
Volume 81.5 Å³ per formula unit, formation energy -387 kcal/mol

### Li3FePO5
Space group Pna2_1 (No. 33), 40 atoms in the conventional cell
Cell: a = 5.419 Å, b = 15.528 Å, c = 4.847 Å
Li ×4 at 0.6562 0.5915 0.0050; neighbours 4 O at 1.83–2.01 Å
Li ×4 at 0.6696 0.0022 0.0042; neighbours 4 O at 1.95–2.00 Å
Li ×4 at 0.3246 0.8063 0.4989; neighbours 4 O at 1.92–2.09 Å
Fe ×4 at 0.1604 0.7085 0.0190; neighbours 4 O at 1.87–2.12 Å
P ×4 at 0.1699 0.0988 0.9976; neighbours 4 O at 1.53–1.55 Å
O ×4 at 0.3279 0.8115 0.1032; neighbours 2 Li at 1.83–1.92 Å, 2 Fe at 1.87 Å
O ×4 at 0.3164 0.0208 0.1047; neighbours 1 P at 1.54 Å, 3 Li at 1.97–2.01 Å
O ×4 at 0.4027 0.4032 0.1020; neighbours 1 P at 1.53 Å, 3 Li at 1.98–2.01 Å
O ×4 at 0.2989 0.1833 0.0910; neighbours 1 P at 1.55 Å, 2 Li at 2.07–2.09 Å, 1 Fe at 2.12 Å
O ×4 at 0.3285 0.5964 0.1781; neighbours 1 P at 1.55 Å, 2 Li at 1.95–1.97 Å, 1 Fe at 2.11 Å
Volume 102.0 Å³ per formula unit, formation energy -550 kcal/mol

### Co3InSnS2
Space group R-3m (No. 166), 21 atoms in the conventional cell
Cell: a = 5.263 Å, c = 13.413 Å
In ×3 at 0.3333 0.6667 0.1667; neighbours 6 S at 3.12 Å
Co ×9 at 0.1667 0.3333 0.3333; neighbours 2 S at 2.16 Å
Sn ×3 at 0.0000 0.0000 0.0000; neighbours 8 S at 2.93–3.41 Å
S ×6 at 0.6667 0.3333 0.1148; neighbours 3 Co at 2.16 Å, 4 Sn at 2.93–3.41 Å, 3 In at 3.12 Å
Volume 107.3 Å³ per formula unit, formation energy -74 kcal/mol

* * *

## Crystal structures of LuFeAl (±7 meV/atom)

A) Amm2, 51.9 Å³ per formula unit, relative energy 9 meV/atom
   Lu: 7 Fe at 3.03–3.14 Å, 5 Al at 3.08 Å, 4 Lu at 3.14–3.23 Å
   Lu: 5 Fe at 2.99–3.22 Å, 7 Al at 3.00–3.17 Å, 4 Lu at 3.21–3.36 Å
   Al: 6 Fe at 2.59–2.70 Å, 6 Lu at 3.00–3.08 Å
   Al: 4 Al at 2.61–2.70 Å, 2 Fe at 2.70 Å, 6 Lu at 3.09–3.17 Å
   Al: 4 Al at 2.63–2.69 Å, 2 Fe at 2.65 Å, 6 Lu at 3.08–3.14 Å
   Fe: 2 Fe at 2.51 Å, 4 Al at 2.59–2.70 Å, 6 Lu at 3.03–3.22 Å
   Fe: 4 Fe at 2.51–2.66 Å, 2 Al at 2.62–2.70 Å, 6 Lu at 2.99–3.12 Å
B) Amm2, 51.8 Å³ per formula unit, relative energy 0 meV/atom
   Lu: 5 Fe at 2.98–3.15 Å, 7 Al at 3.09–3.15 Å, 4 Lu at 3.24–3.37 Å
   Lu: 5 Al at 3.00–3.16 Å, 7 Fe at 3.03–3.15 Å, 4 Lu at 3.04–3.24 Å
   Al: 4 Fe at 2.59–2.70 Å, 2 Al at 2.77 Å, 6 Lu at 3.00–3.14 Å
   Al: 2 Fe at 2.59–2.67 Å, 4 Al at 2.62–2.77 Å, 6 Lu at 3.10–3.16 Å
   Fe: 6 Al at 2.59–2.70 Å, 6 Lu at 3.15 Å
   Fe: 4 Fe at 2.48–2.84 Å, 2 Al at 2.59 Å, 6 Lu at 2.98–3.05 Å
   Fe: 4 Fe at 2.51–2.76 Å, 2 Al at 2.59 Å, 6 Lu at 3.00–3.06 Å

* * *

## Crystal structures of LuAl3 (±3 kJ/mol)

A) P6_3/mmc, 73.5 Å³ per formula unit, energy above the lowest 9.9 kJ/mol; a = 6.057 Å, c = 4.629 Å
   Lu (0.333, 0.667, 0.750): 12 Al at 3.00–3.03 Å, 8 Lu at 4.19–4.63 Å
   Al (0.152, 0.304, 0.250): 6 Al at 2.76–2.81 Å, 4 Lu at 3.00–3.03 Å
B) Pm-3m, 72.4 Å³ per formula unit, energy above the lowest 0.0 kJ/mol; a = 4.167 Å
   Lu (0.000, 0.000, 0.000): 12 Al at 2.95 Å, 6 Lu at 4.17 Å
   Al (0.000, 0.500, 0.500): 8 Al at 2.95 Å, 4 Lu at 2.95 Å

* * *

## Crystal structures of Lu3Al (±0.6 kcal/mol)

1) Pm-3m, 99.6 Å³ per formula unit, energy above the lowest 1.3 kcal/mol; a = 4.635 Å
   Lu (0.000, 0.500, 0.500): 14 Lu at 3.28–4.64 Å, 4 Al at 3.28 Å
   Al (0.000, 0.000, 0.000): 12 Lu at 3.28 Å
2) P6_3/mmc, 99.8 Å³ per formula unit, energy above the lowest 0.0 kcal/mol; a = 6.615 Å, c = 5.268 Å
   Lu (0.829, 0.171, 0.750): 12 Lu at 3.21–4.60 Å, 4 Al at 3.22–3.31 Å
   Al (0.667, 0.333, 0.250): 12 Lu at 3.22–3.31 Å